## Crystal structures (computed, machine-learned potential, ±5 kJ/mol per atom)

### Mg4Si7
Space group P2/m (No. 10), 22 atoms in the conventional cell
Cell: a = 7.968 Å, b = 3.724 Å, c = 13.664 Å, β = 99.72 °
Mg ×1; neighbours 8 Si at 2.75–3.03 Å, 4 Mg at 3.26 Å
Mg ×1; neighbours 4 Si at 2.64–3.11 Å, 4 Mg at 3.13 Å
Mg ×2; neighbours 6 Si at 2.76–2.96 Å, 4 Mg at 3.12 Å
Mg ×2; neighbours 5 Si at 2.70–2.86 Å, 4 Mg at 3.12–3.26 Å
Mg ×2; neighbours 10 Si at 2.81–3.04 Å
Si ×2; neighbours 2 Si at 2.39 Å, 3 Mg at 2.75 Å
Si ×2; neighbours 4 Si at 2.37–2.39 Å, 3 Mg at 2.86–3.03 Å
Si ×2; neighbours 2 Si at 2.35–2.38 Å, 7 Mg at 2.76–3.11 Å
Si ×2; neighbours 3 Si at 2.41–2.43 Å, 2 Mg at 2.92–3.04 Å
Si ×2; neighbours 2 Si at 2.38 Å, 6 Mg at 2.64–2.96 Å
Si ×2; neighbours 4 Si at 2.38–2.43 Å, 1 Mg at 2.99 Å
Si ×2; neighbours 3 Si at 2.38–2.41 Å, 5 Mg at 2.70–3.03 Å
Volume 199.8 Å³ per formula unit, formation energy 146 kJ/mol

### Mg4Si7
Space group C2/m (No. 12), 22 atoms in the conventional cell
Cell: a = 15.946 Å, b = 3.612 Å, c = 6.751 Å, β = 90.70 °
Mg ×4; neighbours 9 Si at 2.87–3.10 Å, 2 Mg at 2.90–3.06 Å
Mg ×4; neighbours 8 Si at 2.64–3.06 Å, 3 Mg at 3.06–3.24 Å
Si ×4; neighbours 4 Si at 2.41–2.52 Å, 4 Mg at 2.93–3.07 Å
Si ×4; neighbours 3 Si at 2.41–2.54 Å, 6 Mg at 2.87–3.10 Å
Si ×4; neighbours 3 Si at 2.42–2.52 Å, 5 Mg at 2.76–2.88 Å
Si ×2; neighbours 4 Si at 2.54 Å, 4 Mg at 2.64–2.94 Å
Volume 194.4 Å³ per formula unit, formation energy 147 kJ/mol

### MgSi
Space group P-1 (No. 2), 24 atoms in the conventional cell
Cell: a = 5.581 Å, b = 5.982 Å, c = 13.555 Å, α = 86.20 °, β = 85.01 °, γ = 89.11 °
Mg ×2; neighbours 6 Si at 2.69–3.00 Å, 7 Mg at 3.01–3.49 Å
Mg ×2; neighbours 6 Si at 2.78–2.96 Å, 6 Mg at 3.12–3.44 Å
Mg ×2; neighbours 5 Si at 2.67–3.06 Å, 4 Mg at 3.01–3.37 Å
Mg ×2; neighbours 6 Si at 2.72–3.06 Å, 6 Mg at 3.02–3.44 Å
Mg ×2; neighbours 6 Si at 2.75–2.95 Å, 6 Mg at 3.12–3.49 Å
Mg ×2; neighbours 5 Si at 2.66–3.09 Å, 5 Mg at 3.02–3.50 Å
Si ×2; neighbours 2 Si at 2.40–2.49 Å, 6 Mg at 2.66–3.00 Å
Si ×2; neighbours 2 Si at 2.40 Å, 5 Mg at 2.69–2.95 Å
Si ×2; neighbours 2 Si at 2.43–2.49 Å, 6 Mg at 2.67–3.06 Å
Si ×2; neighbours 2 Si at 2.43–2.47 Å, 6 Mg at 2.67–3.06 Å
Si ×2; neighbours 2 Si at 2.40–2.42 Å, 5 Mg at 2.72–2.96 Å
Si ×2; neighbours 2 Si at 2.40–2.47 Å, 6 Mg at 2.70–3.09 Å
Volume 37.5 Å³ per formula unit, formation energy 8 kJ/mol

### Mg4Si7
Space group P1 (No. 1), 22 atoms in the conventional cell
Cell: a = 3.916 Å, b = 6.986 Å, c = 14.338 Å, α = 94.37 °, β = 92.05 °, γ = 90.03 °
Mg ×1; neighbours 7 Si at 2.79–3.03 Å, 1 Mg at 3.45 Å
Mg ×1; neighbours 4 Si at 2.73–2.92 Å, 8 Mg at 3.01–3.20 Å
Mg ×1; neighbours 5 Si at 2.64–2.85 Å, 4 Mg at 3.01–3.31 Å
Mg ×1; neighbours 7 Si at 2.80–3.13 Å, 5 Mg at 3.16–3.50 Å
Mg ×1; neighbours 7 Si at 2.76–3.06 Å, 3 Mg at 3.28–3.45 Å
Mg ×1; neighbours 10 Si at 2.74–3.06 Å
Mg ×1; neighbours 8 Si at 2.77–3.15 Å, 5 Mg at 3.12–3.50 Å
Mg ×1; neighbours 8 Si at 2.81–3.00 Å, 4 Mg at 3.10–3.41 Å
Si ×1; neighbours 3 Si at 2.35–2.47 Å, 3 Mg at 2.76–3.02 Å
Si ×1; neighbours 4 Si at 2.39–2.47 Å, 2 Mg at 2.84–2.90 Å
Si ×1; neighbours 3 Si at 2.40–2.47 Å, 3 Mg at 2.80–2.98 Å
Si ×1; neighbours 4 Si at 2.35–2.51 Å, 3 Mg at 2.74–2.93 Å
Si ×1; neighbours 2 Si at 2.37–2.39 Å, 7 Mg at 2.73–2.91 Å
Si ×1; neighbours 2 Si at 2.39–2.42 Å, 7 Mg at 2.79–2.97 Å
Si ×1; neighbours 4 Si at 2.42–2.51 Å, 1 Mg at 2.84 Å
Si ×1; neighbours 3 Si at 2.43–2.54 Å, 5 Mg at 2.79–3.03 Å
Si ×1; neighbours 3 Si at 2.46–2.53 Å, 6 Mg at 2.80–3.00 Å
Si ×1; neighbours 4 Si at 2.38–2.61 Å, 4 Mg at 2.82–3.15 Å
Si ×1; neighbours 2 Si at 2.42–2.45 Å, 7 Mg at 2.72–3.00 Å
Si ×1; neighbours 4 Si at 2.38–2.54 Å, 2 Mg at 2.93–3.09 Å
Si ×1; neighbours 4 Si at 2.37–2.53 Å, 4 Mg at 2.89–3.13 Å
Si ×1; neighbours 4 Si at 2.38–2.61 Å, 2 Mg at 2.64–2.79 Å
Volume 195.5 Å³ per formula unit, formation energy 151 kJ/mol

### Mg2Si3
Space group C2/m (No. 12), 20 atoms in the conventional cell
Cell: a = 9.772 Å, b = 4.264 Å, c = 9.097 Å, β = 112.66 °
Mg ×4; neighbours 8 Si at 2.72–3.04 Å, 5 Mg at 3.27–3.46 Å
Mg ×4; neighbours 9 Si at 2.77–3.02 Å, 3 Mg at 3.26–3.46 Å
Si ×4; neighbours 4 Si at 2.36–2.60 Å, 5 Mg at 2.89–3.02 Å
Si ×4; neighbours 4 Si at 2.36–2.60 Å, 5 Mg at 2.78–3.00 Å
Si ×4; neighbours 2 Si at 2.39–2.41 Å, 7 Mg at 2.72–3.04 Å
Volume 87.5 Å³ per formula unit, formation energy 42 kJ/mol

### Mg2Si3
Space group P1 (No. 1), 20 atoms in the conventional cell
Cell: a = 3.845 Å, b = 5.921 Å, c = 16.567 Å, α = 95.69 °, β = 95.58 °, γ = 96.95 °
Mg ×1; neighbours 5 Si at 2.75–2.96 Å, 4 Mg at 3.03–3.43 Å
Mg ×1; neighbours 8 Si at 2.72–3.09 Å, 3 Mg at 2.97–3.37 Å
Mg ×1; neighbours 6 Si at 2.71–2.97 Å, 4 Mg at 3.13–3.43 Å
Mg ×1; neighbours 8 Si at 2.73–3.13 Å, 3 Mg at 3.03–3.39 Å
Mg ×1; neighbours 8 Si at 2.72–2.95 Å, 3 Mg at 2.97–3.37 Å
Mg ×1; neighbours 5 Si at 2.65–2.84 Å, 3 Mg at 3.03–3.38 Å
Mg ×1; neighbours 7 Si at 2.73–3.12 Å, 3 Mg at 3.12–3.21 Å
Mg ×1; neighbours 7 Si at 2.66–3.14 Å, 3 Mg at 3.12–3.38 Å
Si ×1; neighbours 3 Si at 2.42–2.57 Å, 3 Mg at 2.73–2.93 Å
Si ×1; neighbours 3 Si at 2.43–2.57 Å, 5 Mg at 2.84–3.09 Å
Si ×1; neighbours 2 Si at 2.37–2.43 Å, 5 Mg at 2.78–3.00 Å
Si ×1; neighbours 3 Si at 2.43–2.47 Å, 4 Mg at 2.80–3.13 Å
Si ×1; neighbours 2 Si at 2.41–2.45 Å, 6 Mg at 2.72–3.03 Å
Si ×1; neighbours 3 Si at 2.38–2.42 Å, 4 Mg at 2.72–2.84 Å
Si ×1; neighbours 3 Si at 2.40–2.43 Å, 5 Mg at 2.83–3.01 Å
Si ×1; neighbours 4 Si at 2.38–2.42 Å, 3 Mg at 2.85–3.14 Å
Si ×1; neighbours 3 Si at 2.41–2.43 Å, 4 Mg at 2.82–3.12 Å
Si ×1; neighbours 2 Si at 2.39 Å, 5 Mg at 2.66–2.96 Å
Si ×1; neighbours 2 Si at 2.37–2.42 Å, 4 Mg at 2.65–2.78 Å
Si ×1; neighbours 2 Si at 2.44 Å, 6 Mg at 2.72–2.94 Å
Volume 92.6 Å³ per formula unit, formation energy 73 kJ/mol